Relaxed crystal structures (computed, ±3 kJ/mol per atom)

Dy2S2O
Space group Pnma (No. 62), 20 atoms in the conventional cell
Cell: a = 15.355 Å, b = 3.787 Å, c = 6.709 Å
Dy ×4 at 0.3338 0.7500 0.2445
Dy ×4 at 0.4583 0.7500 0.7928
S ×4 at 0.6805 0.7500 0.0459
S ×4 at 0.1008 0.7500 0.9882
O ×4 at 0.5311 0.2500 0.8679
Volume 97.5 Å³ per formula unit, formation energy -1422 kJ/mol

---

Dy2SO2
Space group P-3m1 (No. 164), 5 atoms in the conventional cell
Cell: a = 3.779 Å, c = 6.561 Å
Dy ×2 at 0.6667 0.3333 0.7183
S ×1 at 0.0000 0.0000 0.0000
O ×2 at 0.6667 0.3333 0.3702
Volume 81.1 Å³ per formula unit, formation energy -1699 kJ/mol
Same arrangement of atoms: Hf2N2S, Lu2SO2, La2SO2, Cr2N2S

---

Dy3Sb5O12
Space group I-43m (No. 217), 80 atoms in the conventional cell
Cell: a = 10.736 Å
Dy ×12 at 0.0000 0.5000 0.2500
Sb ×8 at 0.7423 0.2577 0.2577
Sb ×12 at 0.0000 0.2810 0.0000
O ×24 at 0.8607 0.3390 0.1393
O ×24 at 0.4002 0.5998 0.1046
Volume 309.3 Å³ per formula unit, formation energy -4788 kJ/mol
Same arrangement of atoms: Eu3Sb5O12, Lu3Sb5O12, Gd3Sb5O12, Ho3Sb5O12

---

Dy3SbO3
Space group C2/m (No. 12), 28 atoms in the conventional cell
Cell: a = 13.048 Å, b = 3.812 Å, c = 11.668 Å, β = 118.38 °
Dy ×4 at 0.1192 0.0000 0.4425
Dy ×4 at 0.3431 0.0000 0.7932
Dy ×4 at 0.8712 0.0000 0.1007
Sb ×4 at 0.8814 0.5000 0.3208
O ×4 at 0.9376 0.0000 0.8060
O ×4 at 0.3357 0.0000 0.9850
O ×4 at 0.8107 0.5000 0.5913
Volume 127.6 Å³ per formula unit, formation energy -2120 kJ/mol

---

Relaxed crystal structures (±0.03 eV per atom)

### DySbO4
Space group P-1 (No. 2), 24 atoms in the conventional cell
Cell: a = 5.341 Å, b = 7.458 Å, c = 7.537 Å, α = 80.98 °, β = 88.59 °, γ = 89.81 °
Dy ×2; neighbours 8 O at 2.24–2.68 Å
Dy ×2; neighbours 8 O at 2.19–3.05 Å
Sb ×2; neighbours 6 O at 1.93–2.01 Å
Sb ×2; neighbours 6 O at 1.94–2.01 Å
O ×2; neighbours 2 Sb at 1.96–2.01 Å, 1 Dy at 2.61 Å
O ×2; neighbours 2 Sb at 1.97–1.99 Å, 1 Dy at 2.33 Å
O ×2; neighbours 2 Sb at 1.98–2.00 Å, 1 Dy at 2.31 Å
O ×2; neighbours 2 Sb at 1.97–2.01 Å, 1 Dy at 2.48 Å
O ×2; neighbours 1 Sb at 1.99 Å, 3 Dy at 2.23–2.53 Å
O ×2; neighbours 1 Sb at 2.00 Å, 3 Dy at 2.26–2.53 Å
O ×2; neighbours 1 Sb at 1.93 Å, 3 Dy at 2.19–3.05 Å
O ×2; neighbours 1 Sb at 1.94 Å, 3 Dy at 2.24–2.68 Å
Volume 74.1 Å³ per formula unit, formation energy -16.23 eV per formula unit

### DySbO3
Space group Pm-3m (No. 221), 5 atoms in the conventional cell
Cell: a = 4.152 Å
Dy ×1; neighbours 12 O at 2.94 Å
Sb ×1; neighbours 6 O at 2.08 Å
O ×3; neighbours 2 Sb at 2.08 Å, 4 Dy at 2.94 Å
Volume 71.6 Å³ per formula unit, formation energy -9.27 eV per formula unit
Same arrangement of atoms: CaSnO3, SrGeO3, CsCaF3, CsAuCl3

### Dy2SbO2
Space group I4/mmm (No. 139), 10 atoms in the conventional cell
Cell: a = 3.822 Å, c = 13.010 Å
Dy ×4; neighbours 4 O at 2.22 Å, 4 Sb at 3.44 Å
Sb ×2; neighbours 8 Dy at 3.44 Å
O ×4; neighbours 4 Dy at 2.22 Å
Volume 95.0 Å³ per formula unit, formation energy -14.89 eV per formula unit

### Dy9Sb5O5
Space group P4/n (No. 85), 38 atoms in the conventional cell
Cell: a = 9.794 Å, c = 8.781 Å
Dy ×2; neighbours 1 O at 2.30 Å, 5 Sb at 3.12 Å
Dy ×8; neighbours 1 O at 2.24 Å, 5 Sb at 3.08–3.14 Å
Dy ×8; neighbours 4 O at 2.18–2.43 Å, 4 Sb at 3.27–3.65 Å
Sb ×8; neighbours 8 Dy at 3.10–3.65 Å
Sb ×2; neighbours 9 Dy at 3.08–3.64 Å
O ×8; neighbours 4 Dy at 2.18–2.28 Å
O ×2; neighbours 5 Dy at 2.30–2.43 Å
Volume 421.2 Å³ per formula unit, formation energy -46.46 eV per formula unit
Same arrangement of atoms: Sm9Sb5O5, Ce9Sb5O5, Tb9Sb5O5, Pr9Sb5O5

### Dy3SbO7
Space group Cmcm (No. 63), 44 atoms in the conventional cell
Cell: a = 7.384 Å, b = 10.474 Å, c = 7.456 Å
Dy ×8; neighbours 7 O at 2.20–2.47 Å
Dy ×4; neighbours 8 O at 2.31–2.60 Å
Sb ×4; neighbours 6 O at 1.96–1.99 Å
O ×4; neighbours 4 Dy at 2.20–2.35 Å
O ×4; neighbours 2 Sb at 1.99 Å, 2 Dy at 2.47 Å
O ×16; neighbours 1 Sb at 1.96 Å, 3 Dy at 2.27–2.60 Å
O ×4; neighbours 4 Dy at 2.25–2.31 Å
Volume 144.2 Å³ per formula unit, formation energy -36.31 eV per formula unit

### Sr2DySbO6
Space group Fm-3m (No. 225), 40 atoms in the conventional cell
Cell: a = 8.284 Å
Sr ×8; neighbours 12 O at 2.93 Å
Dy ×4; neighbours 6 O at 2.18 Å
Sb ×4; neighbours 6 O at 1.96 Å
O ×24; neighbours 1 Sb at 1.96 Å, 1 Dy at 2.18 Å, 4 Sr at 2.93 Å
Volume 142.1 Å³ per formula unit, formation energy -29.82 eV per formula unit
Same arrangement of atoms: Cs2NaAsCl6, Sr2FeSbO6, Ba2SmFeO6, Rb2HgYBr6